Lowest-energy products of mixtures of solids, 0 K (calculated, machine-learned potential)

Al2O3 + Tl2O3: no products of lower energy found
CsI + Th: no products of lower energy found
2 SbI3 + 3 Fe ⟶ 2 Sb + 3 FeI2   -22 ± 5 kcal/mol
Cs2Se + 4 CeSe2 ⟶ 2 Ce2Se3 + Cs2Se3   -3 ± 10 kcal/mol
GeSe2 + As2Se3: no products of lower energy found
TlI3 + BeI2: no products of lower energy found
Cs2Se + La2Se3: no products of lower energy found
Ho2Te3 + Tm2Te3: no products of lower energy found

---

Al2O3 + Tl: no products of lower energy found

4 HBr + Nb = 2 H2 + NbBr4
Formation energies (kJ/mol): HBr -55.8; Nb 0.0; H2 0.0; NbBr4 -481.9.
ΔE = 2×(0.0) + 1×(-481.9) − 4×(-55.8) − 1×(0.0) ≈ -259 ± 50 kJ/mol

CaSe + Re: no products of lower energy found

3 CO2 + 2 W = 3 C + 2 WO3
Formation energies (kJ/mol): CO2 -427; W 0; C 0; WO3 -851.
ΔE = 3×(0) + 2×(-851) − 3×(-427) − 2×(0) = -421 ± 20 kJ/mol

B2O3 + TiO2: no products of lower energy found

PtI4 + 4 Cs = Pt + 4 CsI
Formation energies (kJ/mol): PtI4 -61.1; Cs 0.0; Pt 0.0; CsI -348.2.
ΔE = 1×(0.0) + 4×(-348.2) − 1×(-61.1) − 4×(0.0) ≈ -1332 ± 17 kJ/mol

Sr3N2 + 2 Nd = 3 Sr + 2 NdN
Formation energies (kJ/mol): Sr3N2 -286; Nd 0; Sr 0; NdN -305.
ΔE = 3×(0) + 2×(-305) − 1×(-286) − 2×(0) = -324 ± 60 kJ/mol

CO2 + Sc2O3: no products of lower energy found

InF3 + GeF4: no products of lower energy found

2 TmCl3 + 3 Ba = 2 Tm + 3 BaCl2
Formation energies (kJ/mol): TmCl3 -1003; Ba 0; Tm 0; BaCl2 -865.
ΔE = 2×(0) + 3×(-865) − 2×(-1003) − 3×(0) = -589 ± 20 kJ/mol

---

Bond lengths by coordination number

bond: Al(III)–O, Ga(III)–O, In(III)–O, Tl(III)–O
neighbours: 6, 6, 6, 6
average length, median (Å): 1.91, 1.98, 2.15, 2.26
average length, middle 80% (Å): 1.88–1.95, 1.95–2.03, 2.11–2.20, 2.24–2.31
crystals: 202, 132, 147, 21
example: AlP3O9, LaGaO3, Na4Sc3InSi8O24, Tl2BaO4

---

Solid-state reactions, energies at 0 K

2 Al2O3 + 3 HfCl4 ⟶ 4 AlCl3 + 3 HfO2
Formation energies (kcal/mol): Al2O3 -402.7; HfCl4 -239.8; AlCl3 -169.9; HfO2 -268.2.
ΔE = 4×(-169.9) + 3×(-268.2) − 2×(-402.7) − 3×(-239.8) ≈ 41 ± 10 kcal/mol

3 Rb2Te + 2 GdCl3 ⟶ 6 RbCl + Gd2Te3
Formation energies (kcal/mol): Rb2Te -81.1; GdCl3 -242.8; RbCl -104.2; Gd2Te3 -189.0.
ΔE = 6×(-104.2) + 1×(-189.0) − 3×(-81.1) − 2×(-242.8) ≈ -85 ± 12 kcal/mol

Li2O + ZnI2 ⟶ 2 LiI + ZnO
Formation energies (kcal/mol): Li2O -143.6; ZnI2 -51.9; LiI -65.0; ZnO -84.2.
ΔE = 2×(-65.0) + 1×(-84.2) − 1×(-143.6) − 1×(-51.9) ≈ -19 ± 2 kcal/mol

3 NaBr + YI3 ⟶ 3 NaI + YBr3
Formation energies (kcal/mol): NaBr -84.9; YI3 -150.9; NaI -69.3; YBr3 -199.3.
ΔE = 3×(-69.3) + 1×(-199.3) − 3×(-84.9) − 1×(-150.9) ≈ -2 ± 1.7 kcal/mol

---

Al2O3 + Nd2Se3 = Al2Se3 + Nd2O3   4.50 ± 0.3 eV
6 KI + Cd3N2 = 2 K3N + 3 CdI2   15.54 ± 0.6 eV
4 YCl3 + 3 ZrBr4 = 4 YBr3 + 3 ZrCl4   -1.44 ± 0.2 eV
Rb2Se + CdCl2 = 2 RbCl + CdSe   -2.71 ± 0.18 eV
2 Na3N + Al2Se3 = 3 Na2Se + 2 AlN   -14.30 ± 0.4 eV
4 NdN + 3 ZrTe2 = 2 Nd2Te3 + Zr3N4   -7.14 ± 0.6 eV
BeSe + SrS = BeS + SrSe   -0.36 ± 0.12 eV
3 MgTe + 2 LaCl3 = 3 MgCl2 + La2Te3   -0.41 ± 0.4 eV

---

Crystal structures (±0.7 kcal/mol per atom)

### AlTiW2O8
Space group P2/c (No. 13), 24 atoms in the conventional cell
Cell: a = 4.868 Å, b = 5.497 Å, c = 10.138 Å, β = 115.78 °
Ti ×2 at 0.5000 0.3769 0.2500
Al ×2 at 0.0000 0.6477 0.2500
W ×4 at 0.7805 0.1306 0.0057
O ×4 at 0.2692 0.3887 0.3646
O ×4 at 0.7776 0.8573 0.8715
O ×4 at 0.7865 0.6449 0.3623
O ×4 at 0.2973 0.8773 0.3841
Volume 122.1 Å³ per formula unit, formation energy −723 kcal/mol

### TlAlO2
Space group Fd-3m (No. 227), 32 atoms in the conventional cell, origin choice 2
Cell: a = 7.969 Å
Al ×8 at 0.1250 0.6250 0.6250
Tl ×8 at 0.1250 0.1250 0.6250
O ×16 at 0.5000 0.0000 0.5000
Volume 63.3 Å³ per formula unit, formation energy −212 kcal/mol

### TmAlO3
Space group P6_3/mmc (No. 194), 10 atoms in the conventional cell
Cell: a = 3.403 Å, c = 11.354 Å
Tm ×2 at 0.0000 0.0000 0.5000
Al ×2 at 0.6667 0.3333 0.7500
O ×4 at 0.6667 0.3333 0.5908
O ×2 at 0.0000 0.0000 0.7500
Volume 56.9 Å³ per formula unit, formation energy −422 kcal/mol

### TmAlO3
Space group Pnma (No. 62), 20 atoms in the conventional cell
Cell: a = 5.315 Å, b = 7.301 Å, c = 5.118 Å
Tm ×4 at 0.4408 0.7500 0.0141
Al ×4 at 0.0000 0.0000 0.0000
O ×4 at 0.9741 0.2500 0.0902
O ×8 at 0.7024 0.5471 0.2011
Volume 49.6 Å³ per formula unit, formation energy −434 kcal/mol

---

Al38O21 polymorphs (±40 kJ/mol)

1) P1, 1303.6 Å³ per formula unit, relative energy 7.5 kJ/mol; a = 5.551 Å, b = 5.582 Å, c = 48.278 Å, α = 90.5 °, β = 90.6 °, γ = 119.4 °
   Al: 0 to 12 Al at 2.75–2.89 Å, 0 to 5 O at 1.69–2.16 Å
   O: 2 to 4 Al at 1.69–2.16 Å
2) P1, 1270.8 Å³ per formula unit, relative energy 0.0 kJ/mol; a = 5.451 Å, b = 5.550 Å, c = 48.230 Å, α = 91.3 °, β = 90.3 °, γ = 119.4 °
   Al: 0 to 12 Al at 2.69–2.91 Å, 0 to 6 O at 1.70–2.08 Å
   O: 2 to 4 Al at 1.70–2.08 Å

---

T4Al2O9 (P2_1/c), T = La, Ce, Nd, Sm, Eu, Tb, Dy and Ho (±3 kJ/mol per atom)

- La4Al2O9: a 7.913 Å, b 11.043 Å, c 11.422 Å, β 109.8 °, volume per formula unit 234.7 Å³, T–O distance 2.34 Å, energy of formation -5363 kJ/mol
- Ce4Al2O9: a 7.810 Å, b 10.924 Å, c 11.337 Å, β 109.6 °, volume per formula unit 227.8 Å³, T–O distance 2.32 Å, energy of formation -5377 kJ/mol
- Nd4Al2O9: a 7.703 Å, b 10.803 Å, c 11.249 Å, β 109.4 °, volume per formula unit 220.7 Å³, T–O distance 2.29 Å, energy of formation -5356 kJ/mol
- Sm4Al2O9: a 7.598 Å, b 10.682 Å, c 11.194 Å, β 109.2 °, volume per formula unit 214.5 Å³, T–O distance 2.26 Å, energy of formation -5362 kJ/mol
- Eu4Al2O9: a 7.550 Å, b 10.637 Å, c 11.176 Å, β 109.1 °, volume per formula unit 212.1 Å³, T–O distance 2.25 Å, energy of formation -5047 kJ/mol
- Tb4Al2O9: a 7.441 Å, b 10.520 Å, c 11.126 Å, β 108.8 °, volume per formula unit 206.1 Å³, T–O distance 2.22 Å, energy of formation -5421 kJ/mol
- Dy4Al2O9: a 7.389 Å, b 10.461 Å, c 11.104 Å, β 108.7 °, volume per formula unit 203.3 Å³, T–O distance 2.21 Å, energy of formation -5441 kJ/mol
- Ho4Al2O9: a 7.338 Å, b 10.414 Å, c 11.086 Å, β 108.5 °, volume per formula unit 200.8 Å³, T–O distance 2.20 Å, energy of formation -5470 kJ/mol